Relaxed crystal structures (computed, ±1.2 kcal/mol per atom)

### PrIr3
Space group P6_3/mmc (No. 194), 8 atoms in the conventional cell
Cell: a = 5.802 Å, c = 4.639 Å
Pr ×2 at 0.6667 0.3333 0.2500
Ir ×6 at 0.3117 0.1558 0.7500
Volume 67.6 Å³ per formula unit, formation energy -18 kcal/mol

---

### Pr2Ir3Sb4
Space group Pnma (No. 62), 36 atoms in the conventional cell
Cell: a = 16.108 Å, b = 4.534 Å, c = 10.870 Å
Pr ×4 at 0.0061 0.2500 0.2482
Pr ×4 at 0.2511 0.2500 0.0863
Sb ×4 at 0.1506 0.2500 0.7735
Sb ×4 at 0.2117 0.2500 0.3856
Sb ×4 at 0.3938 0.2500 0.5616
Sb ×4 at 0.4317 0.2500 0.9445
Ir ×4 at 0.0562 0.2500 0.9649
Ir ×4 at 0.0928 0.2500 0.5545
Ir ×4 at 0.3164 0.2500 0.7748
Volume 198.5 Å³ per formula unit, formation energy -170 kcal/mol

---

### PrIr3Si2
Space group Imma (No. 74), 24 atoms in the conventional cell
Cell: a = 7.159 Å, b = 9.700 Å, c = 5.583 Å
Pr ×4 at 0.5000 0.2500 0.7234
Si ×8 at 0.5000 0.4209 0.2011
Ir ×4 at 0.7500 0.7500 0.7500
Ir ×8 at 0.7192 0.0000 0.5000
Volume 96.9 Å³ per formula unit, formation energy -130 kcal/mol

---

### PrIrSn
Space group P-62m (No. 189), 9 atoms in the conventional cell
Cell: a = 7.409 Å, c = 4.115 Å
Pr ×3 at 0.5869 0.0000 0.5000
Sn ×3 at 0.2502 0.0000 0.0000
Ir ×2 at 0.3333 0.6667 0.0000
Ir ×1 at 0.0000 0.0000 0.5000
Volume 65.2 Å³ per formula unit, formation energy -62 kcal/mol

---

### Pr2IrZn
Space group Fm-3m (No. 225), 16 atoms in the conventional cell
Cell: a = 7.133 Å
Pr ×8 at 0.2500 0.7500 0.2500
Zn ×4 at 0.0000 0.0000 0.5000
Ir ×4 at 0.5000 0.0000 0.5000
Volume 90.7 Å³ per formula unit, formation energy -44 kcal/mol

---

### IrPt
Space group R-3m (No. 166), 6 atoms in the conventional cell
Cell: a = 2.742 Å, c = 13.334 Å
Ir ×3 at 0.6667 0.3333 0.3333
Pt ×3 at 0.3333 0.6667 0.1667
Volume 29.0 Å³ per formula unit, formation energy 4 kcal/mol